Polymorphs of NbReSi (computed, ±0.5 kcal/mol)

1) Ima2, 44.5 Å³ per formula unit, relative energy 0.0 kcal/mol; a = 6.903 Å, b = 11.547 Å, c = 6.699 Å
   Nb (0.750, 0.305, 0.292): 5 Si at 2.64–2.90 Å, 6 Re at 2.79–2.85 Å, 6 Nb at 3.46–3.66 Å
   Nb (0.250, 0.211, 0.788): 5 Si at 2.62–2.69 Å, 6 Re at 2.92–3.13 Å, 6 Nb at 3.38–3.50 Å
   Nb (0.250, 0.004, 0.406): 5 Si at 2.65–2.69 Å, 6 Re at 2.85–3.06 Å, 6 Nb at 3.38–3.66 Å
   Re (0.000, 0.000, 0.745): 4 Si at 2.47–2.57 Å, 6 Nb at 2.85–3.00 Å, 4 Re at 2.94–3.45 Å
   Re (0.532, 0.127, 0.123): 4 Si at 2.42–2.53 Å, 6 Nb at 2.79–3.13 Å, 3 Re at 2.94–3.01 Å
   Si (0.250, 0.023, 0.006): 6 Re at 2.42–2.47 Å, 3 Nb at 2.62–2.90 Å
   Si (0.505, 0.332, 0.994): 3 Re at 2.53–2.57 Å, 6 Nb at 2.63–2.69 Å

2) P-62m, 44.1 Å³ per formula unit, relative energy 0.4 kcal/mol; a = 6.816 Å, c = 3.291 Å
   Nb (0.000, 0.402, 0.500): 5 Si at 2.65–2.74 Å, 6 Re at 2.84–2.91 Å, 6 Nb at 3.29–3.60 Å
   Re (0.000, 0.742, 0.000): 4 Si at 2.41–2.57 Å, 6 Nb at 2.84–2.91 Å, 4 Re at 3.05–3.29 Å
   Si (0.333, 0.667, 0.000): 3 Re at 2.57 Å, 6 Nb at 2.65 Å
   Si (0.000, 0.000, 0.500): 6 Re at 2.41 Å, 3 Nb at 2.74 Å